Relaxed crystal structures (calculated, from a machine-learned potential, ±0.03 eV/atom)

### AgBaMgCuYO5
Space group P1 (No. 1), 10 atoms in the conventional cell
Cell: a = 3.775 Å, b = 4.554 Å, c = 8.734 Å, α = 91.08 °, β = 101.96 °, γ = 90.26 °
Ba ×1 at 0.2832 0.9103 0.0550; neighbours 7 O at 2.59–3.53 Å
Y ×1 at 0.4747 0.6746 0.4449; neighbours 7 O at 2.22–2.59 Å
Mg ×1 at 0.6610 0.4482 0.8067; neighbours 3 O at 1.92–2.08 Å
Cu ×1 at 0.9302 0.1694 0.3567; neighbours 4 O at 1.89–1.94 Å
Ag ×1 at 0.0927 0.0657 0.6699; neighbours 4 O at 2.21–2.48 Å
O ×1 at 0.0104 0.4680 0.5226; neighbours 1 Cu at 1.94 Å, 2 Y at 2.22 Å, 1 Ag at 2.24 Å
O ×1 at 0.6093 0.8259 0.7108; neighbours 1 Mg at 1.92 Å, 2 Ag at 2.21 Å, 1 Y at 2.36 Å, 2 Ba at 3.49–3.53 Å
O ×1 at 0.8769 0.7884 0.2506; neighbours 1 Cu at 1.94 Å, 2 Y at 2.56–2.59 Å, 2 Ba at 2.59 Å
O ×1 at 0.4275 0.1801 0.3511; neighbours 2 Cu at 1.89 Å, 2 Y at 2.38–2.45 Å, 1 Ba at 2.79 Å
O ×1 at 0.2056 0.3981 0.9029; neighbours 2 Mg at 2.07 Å, 1 Ag at 2.48 Å, 2 Ba at 2.60–2.65 Å
Volume 146.9 Å³ per formula unit, formation energy -2.104 eV/atom

### AgBaErS3
Space group C2/m (No. 12), 24 atoms in the conventional cell
Cell: a = 17.343 Å, b = 4.022 Å, c = 8.478 Å, β = 103.18 °
Ba ×4 at 0.6356 0.5000 0.0702; neighbours 7 S at 3.05–3.23 Å
Er ×4 at 0.8370 0.0000 0.4187; neighbours 6 S at 2.72–2.76 Å
Ag ×4 at 0.9829 0.5000 0.2906; neighbours 5 S at 2.55–3.23 Å
S ×4 at 0.6744 0.0000 0.3702; neighbours 3 Er at 2.73–2.76 Å, 2 Ba at 3.19 Å, 1 Ag at 3.23 Å
S ×4 at 0.6767 0.0000 0.8020; neighbours 1 Ag at 2.70 Å, 2 Er at 2.72 Å, 3 Ba at 3.19–3.23 Å
S ×2 at 0.0000 0.5000 0.0000; neighbours 2 Ag at 2.55 Å, 4 Ba at 3.05 Å
S ×2 at 0.0000 0.0000 0.5000; neighbours 4 Ag at 2.65 Å, 2 Er at 2.75 Å
Volume 143.9 Å³ per formula unit, formation energy -1.907 eV/atom